Crystal structure (computed, ±0.03 eV/atom)

CoNdMn4O12
Space group Amm2 (No. 38), 36 atoms in the conventional cell
Cell: a = 7.374 Å, b = 7.142 Å, c = 7.094 Å
Nd ×2 at 0.5000 0.5000 0.4787
Mn ×8 at 0.7557 0.7498 0.2494
Co ×2 at 0.0000 0.5000 0.0190
O ×8 at 0.7541 0.8176 0.0007
O ×4 at 0.8190 0.5000 0.8288
O ×4 at 0.6926 0.5000 0.1967
O ×4 at 0.5000 0.3041 0.7611
O ×4 at 0.0000 0.6847 0.2087
Volume 186.8 Å³ per formula unit, formation energy -1.671 eV/atom

Crystal structure (±0.05 eV per atom)

### Nd2Mn5Co12
Space group P6_3/mmc (No. 194), 38 atoms in the conventional cell
Cell: a = 8.492 Å, c = 8.308 Å
Nd ×2; neighbours 18 Co at 2.98–3.25 Å, 5 Nd at 4.15–4.90 Å
Nd ×2; neighbours 8 Mn at 2.95–3.21 Å, 12 Co at 3.07–3.18 Å, 3 Nd at 4.90 Å
Mn ×4; neighbours 4 Mn at 2.42–2.60 Å, 9 Co at 2.69–2.75 Å, 1 Nd at 2.95 Å
Mn ×6; neighbours 8 Co at 2.47 Å, 2 Mn at 2.60 Å, 2 Nd at 3.21 Å
Co ×12; neighbours 6 Co at 2.37–2.65 Å, 4 Mn at 2.47–2.75 Å, 2 Nd at 2.98–3.07 Å
Co ×12; neighbours 6 Co at 2.41–2.65 Å, 3 Mn at 2.48–2.69 Å, 3 Nd at 3.10–3.25 Å
Volume 259.5 Å³ per formula unit, formation energy -0.49 eV per formula unit
Same arrangement of atoms: Ho2Co12Ni5

Crystal structures

### NdMn4Co8
Space group I4/mmm (No. 139), 26 atoms in the conventional cell
Cell: a = 8.442 Å, c = 4.664 Å
Nd ×2 at 0.5000 0.5000 0.5000; neighbours 12 Co at 3.04 Å, 8 Mn at 3.20 Å, 2 Nd at 4.66 Å
Mn ×8 at 0.7500 0.7500 0.2500; neighbours 2 Mn at 2.33 Å, 8 Co at 2.42–2.59 Å, 2 Nd at 3.20 Å
Co ×8 at 0.5000 0.8612 0.5000; neighbours 9 Co at 2.34–2.86 Å, 4 Mn at 2.59 Å, 1 Nd at 3.05 Å
Co ×8 at 0.5000 0.2693 0.0000; neighbours 4 Mn at 2.42 Å, 6 Co at 2.56–2.75 Å, 2 Nd at 3.04 Å
Volume 166.2 Å³ per formula unit, formation energy 0.59 eV per formula unit

---

### TmRuB2
Space group Pnma (No. 62), 16 atoms in the conventional cell
Cell: a = 5.815 Å, b = 5.240 Å, c = 6.278 Å
Tm ×4 at 0.5113 0.7500 0.3356; neighbours 8 B at 2.57–2.91 Å, 7 Ru at 2.90–3.41 Å, 4 Tm at 3.10–3.34 Å
B ×8 at 0.8658 0.5826 0.5365; neighbours 2 B at 1.75–1.84 Å, 3 Ru at 2.24 Å, 4 Tm at 2.57–2.91 Å
Ru ×4 at 0.6822 0.7500 0.8168; neighbours 6 B at 2.24 Å, 7 Tm at 2.90–3.41 Å, 2 Ru at 3.03 Å
Volume 47.8 Å³ per formula unit, formation energy −2.62 eV per formula unit

---

### Er3CoSi3
Space group C2/m (No. 12), 28 atoms in the conventional cell
Cell: a = 10.299 Å, b = 4.110 Å, c = 13.282 Å, β = 110.96 °
Er ×4 at 0.2537 0.0000 0.2712; neighbours 6 Si at 2.82–3.07 Å, 2 Co at 3.22 Å, 9 Er at 3.42–4.11 Å
Er ×4 at 0.1023 0.5000 0.4202; neighbours 7 Si at 2.89–3.04 Å, 10 Er at 3.42–4.11 Å
Er ×4 at 0.0241 0.5000 0.8788; neighbours 7 Si at 2.84–3.27 Å, 4 Co at 2.90–3.07 Å, 7 Er at 3.43–4.11 Å
Co ×4 at 0.7468 0.5000 0.9160; neighbours 4 Si at 2.34–2.49 Å, 6 Er at 2.90–3.22 Å, 2 Co at 3.02 Å
Si ×4 at 0.9508 0.0000 0.2601; neighbours 1 Co at 2.49 Å, 1 Si at 2.49 Å, 7 Er at 2.84–3.07 Å
Si ×4 at 0.8632 0.0000 0.9563; neighbours 3 Co at 2.34 Å, 1 Si at 2.64 Å, 6 Er at 2.82–3.27 Å
Si ×4 at 0.6140 0.5000 0.5760; neighbours 2 Si at 2.49 Å, 7 Er at 2.87–3.04 Å
Volume 131.3 Å³ per formula unit, formation energy −5.93 eV per formula unit

Crystal structures (±1.2 kcal/mol per atom)

### NdCo5
Space group P6/mmm (No. 191), 6 atoms in the conventional cell
Cell: a = 4.995 Å, c = 3.946 Å
Nd ×1 at 0.0000 0.0000 0.0000; neighbours 18 Co at 2.88–3.18 Å, 8 Nd at 3.95–5.00 Å
Co ×2 at 0.6667 0.3333 0.0000; neighbours 9 Co at 2.44–2.88 Å, 3 Nd at 2.88 Å
Co ×3 at 0.0000 0.5000 0.5000; neighbours 8 Co at 2.44–2.50 Å, 4 Nd at 3.18 Å
Volume 85.3 Å³ per formula unit, formation energy -8 kcal/mol
Same arrangement of atoms: NdNi5, PrNi5, LaNi5, ThFe5

### Li4Fe3NbO8
Space group P1 (No. 1), 16 atoms in the conventional cell
Cell: a = 5.054 Å, b = 5.583 Å, c = 6.464 Å, α = 91.28 °, β = 90.26 °, γ = 90.30 °
Li ×1 at 0.9963 0.0848 0.6176; neighbours 4 O at 1.92–2.03 Å
Li ×1 at 0.4941 0.4247 0.1287; neighbours 4 O at 1.91–2.03 Å
Li ×1 at 0.9969 0.5598 0.8722; neighbours 4 O at 1.92–2.08 Å
Li ×1 at 0.4949 0.9111 0.3799; neighbours 4 O at 1.92–2.03 Å
Nb ×1 at 0.5046 0.9131 0.8794; neighbours 4 O at 1.85 Å
Fe ×1 at 0.9715 0.0990 0.1528; neighbours 4 O at 1.89–2.11 Å
Fe ×1 at 0.5172 0.4290 0.5995; neighbours 4 O at 1.89–2.10 Å
Fe ×1 at 0.9959 0.5855 0.3714; neighbours 4 O at 1.87–1.90 Å
O ×1 at 0.3853 0.0740 0.1159; neighbours 1 Nb at 1.86 Å, 2 Li at 2.03 Å, 1 Fe at 2.11 Å
O ×1 at 0.3908 0.0760 0.6493; neighbours 1 Nb at 1.85 Å, 2 Li at 2.00–2.02 Å, 1 Fe at 2.10 Å
O ×1 at 0.8796 0.4256 0.1267; neighbours 2 Fe at 1.89 Å, 2 Li at 1.92–1.95 Å
O ×1 at 0.8937 0.4163 0.6094; neighbours 2 Fe at 1.90 Å, 2 Li at 1.93 Å
O ×1 at 0.3663 0.5865 0.3711; neighbours 2 Fe at 1.87–1.89 Å, 2 Li at 1.91 Å
O ×1 at 0.3867 0.5977 0.8747; neighbours 1 Nb at 1.86 Å, 2 Li at 1.98–2.00 Å, 1 Fe at 2.10 Å
O ×1 at 0.8797 0.9030 0.3775; neighbours 2 Fe at 1.87–1.90 Å, 2 Li at 1.92–1.95 Å
O ×1 at 0.8730 0.9139 0.8739; neighbours 1 Nb at 1.86 Å, 2 Li at 2.03–2.08 Å, 1 Fe at 2.11 Å
Volume 182.4 Å³ per formula unit, formation energy -771 kcal/mol

### CoNp2O8F10
Space group P1 (No. 1), 42 atoms in the conventional cell
Cell: a = 6.801 Å, b = 8.487 Å, c = 10.587 Å, α = 83.31 °, β = 88.86 °, γ = 89.70 °
Np ×1 at 0.3926 0.6801 0.9422; neighbours 9 F at 2.01–2.37 Å
Np ×1 at 0.8884 0.8179 0.0518; neighbours 9 F at 2.01–2.37 Å
Np ×1 at 0.7021 0.3175 0.0581; neighbours 9 F at 2.01–2.33 Å
Np ×1 at 0.2062 0.1805 0.9454; neighbours 9 F at 2.00–2.32 Å
Co ×1 at 0.4247 0.4719 0.4490; neighbours 5 O at 1.62–2.15 Å
Co ×1 at 0.9538 0.0182 0.5317; neighbours 6 O at 1.68–2.42 Å
O ×1 at 0.7824 0.4866 0.6385; neighbours 1 O at 1.21 Å
O ×1 at 0.3332 0.9822 0.3540; neighbours 1 O at 1.20 Å
O ×1 at 0.0408 0.4761 0.3263; neighbours 1 O at 1.20 Å
O ×1 at 0.5672 0.0300 0.6826; neighbours 1 O at 1.20 Å
O ×1 at 0.1237 0.9453 0.6371; neighbours 1 Co at 1.69 Å
O ×1 at 0.5774 0.5902 0.3654; neighbours 1 Co at 1.62 Å
O ×1 at 0.7408 0.9935 0.4210; neighbours 1 O at 1.29 Å, 1 Co at 1.91 Å
O ×1 at 0.2307 0.4939 0.5774; neighbours 1 O at 1.29 Å, 1 Co at 1.90 Å
O ×1 at 0.8586 0.5983 0.6787; neighbours 1 O at 1.21 Å
O ×1 at 0.1636 0.9419 0.3622; neighbours 1 O at 1.20 Å, 1 Co at 2.42 Å
O ×1 at 0.2077 0.4332 0.3116; neighbours 1 O at 1.20 Å, 1 Co at 2.15 Å
O ×1 at 0.7298 0.0854 0.6788; neighbours 1 O at 1.20 Å, 1 Co at 2.27 Å
O ×1 at 0.2509 0.6304 0.5107; neighbours 1 O at 1.29 Å, 1 Co at 1.95 Å
O ×1 at 0.7738 0.8614 0.4913; neighbours 1 O at 1.29 Å, 1 Co at 1.90 Å
O ×1 at 0.4943 0.2887 0.4817; neighbours 1 Co at 1.62 Å
O ×1 at 0.0512 0.2015 0.5118; neighbours 1 Co at 1.68 Å
F ×1 at 0.3542 0.9429 0.9181; neighbours 2 Np at 2.23–2.29 Å
F ×1 at 0.8513 0.5546 0.0772; neighbours 2 Np at 2.23–2.29 Å
F ×1 at 0.7447 0.0537 0.0785; neighbours 2 Np at 2.24–2.27 Å
F ×1 at 0.2481 0.4442 0.9252; neighbours 2 Np at 2.24–2.26 Å
F ×1 at 0.0805 0.7244 0.8935; neighbours 2 Np at 2.21–2.31 Å
F ×1 at 0.5725 0.7763 0.0990; neighbours 2 Np at 2.22–2.31 Å
F ×1 at 0.0185 0.2734 0.1060; neighbours 2 Np at 2.24–2.31 Å
F ×1 at 0.5255 0.2215 0.8992; neighbours 2 Np at 2.24–2.31 Å
F ×1 at 0.6226 0.5053 0.8971; neighbours 2 Np at 2.23–2.27 Å
F ×1 at 0.1191 0.9897 0.1022; neighbours 2 Np at 2.25 Å
F ×1 at 0.4770 0.4912 0.1077; neighbours 2 Np at 2.22–2.31 Å
F ×1 at 0.9804 0.0088 0.8926; neighbours 2 Np at 2.25–2.28 Å
F ×1 at 0.7026 0.7988 0.8870; neighbours 2 Np at 2.20–2.37 Å
F ×1 at 0.1945 0.6981 0.1067; neighbours 2 Np at 2.20–2.37 Å
F ×1 at 0.3971 0.2003 0.1109; neighbours 2 Np at 2.22–2.33 Å
F ×1 at 0.9050 0.2987 0.8937; neighbours 2 Np at 2.22–2.32 Å
F ×1 at 0.4049 0.7051 0.7514; neighbours 1 Np at 2.01 Å
F ×1 at 0.8869 0.7874 0.2425; neighbours 1 Np at 2.01 Å
F ×1 at 0.7034 0.2831 0.2492; neighbours 1 Np at 2.01 Å
F ×1 at 0.2173 0.2180 0.7550; neighbours 1 Np at 2.00 Å
Volume 303.4 Å³ per formula unit, formation energy -908 kcal/mol

### Na6La2Al2Si3S3O24
Space group P1 (No. 1), 120 atoms in the conventional cell
Cell: a = 8.716 Å, b = 8.926 Å, c = 23.085 Å, α = 88.47 °, β = 86.09 °, γ = 62.55 °
Na: neighbours 5 to 9 O at 2.13–3.04 Å
La: neighbours 7 to 9 O at 2.18–3.37 Å
Al: neighbours 4 to 5 O at 1.71–1.97 Å
Si: neighbours 4 O at 1.60–1.68 Å
S: neighbours 4 O at 1.43–1.53 Å
O: neighbours 0 to 1 Si at 1.60–1.68 Å, 0 to 1 Al at 1.71–1.97 Å, 0 to 2 La at 2.18–3.37 Å, 0 to 3 Na at 2.13–3.04 Å, 0 to 1 S at 1.43–1.53 Å
Volume 530.0 Å³ per formula unit, formation energy -2439 kcal/mol

Crystal structure (±0.05 eV per atom)

### NdCo5P3
Space group Pnma (No. 62), 36 atoms in the conventional cell
Cell: a = 11.807 Å, b = 3.678 Å, c = 10.371 Å
Nd ×4 at 0.2029 0.2500 0.5840; neighbours 8 P at 2.83–3.77 Å, 12 Co at 2.92–3.63 Å, 2 Nd at 3.68 Å
Co ×4 at 0.4891 0.2500 0.7128; neighbours 5 P at 2.23–2.57 Å, 8 Co at 2.62–2.78 Å, 2 Nd at 3.29–3.63 Å
Co ×4 at 0.9890 0.2500 0.4057; neighbours 4 P at 2.32–2.35 Å, 5 Co at 2.56–2.73 Å, 3 Nd at 2.92–3.13 Å
Co ×4 at 0.6758 0.2500 0.2197; neighbours 4 P at 2.19–2.34 Å, 5 Co at 2.56–2.77 Å, 3 Nd at 3.09–3.17 Å
Co ×4 at 0.1967 0.2500 0.8832; neighbours 4 P at 2.30 Å, 5 Co at 2.55–2.65 Å, 3 Nd at 3.02–3.10 Å
Co ×4 at 0.4329 0.2500 0.4682; neighbours 4 P at 2.15–2.25 Å, 7 Co at 2.51–2.78 Å, 1 Nd at 2.97 Å
P ×4 at 0.6108 0.2500 0.4178; neighbours 7 Co at 2.16–2.57 Å, 2 Nd at 2.87 Å
P ×4 at 0.3698 0.2500 0.2741; neighbours 7 Co at 2.15–2.49 Å, 3 Nd at 2.83–3.77 Å
P ×4 at 0.8919 0.2500 0.6033; neighbours 7 Co at 2.23–2.35 Å, 3 Nd at 2.90–3.68 Å
Volume 112.6 Å³ per formula unit, formation energy -7.37 eV per formula unit

Crystal structures (±0.7 kcal/mol per atom)

### CoPbNdSbO6
Space group Pc (No. 7), 20 atoms in the conventional cell
Cell: a = 5.597 Å, b = 5.694 Å, c = 9.655 Å, β = 125.17 °
Nd ×2 at 0.2664 0.8054 0.7525; neighbours 9 O at 2.35–3.30 Å
Co ×2 at 0.5039 0.7394 0.5025; neighbours 6 O at 2.09–2.15 Å
Sb ×2 at 0.9997 0.7420 0.9991; neighbours 6 O at 1.97–2.00 Å
Pb ×2 at 0.7493 0.7306 0.2533; neighbours 9 O at 2.44–3.07 Å
O ×2 at 0.6604 0.4435 0.4500; neighbours 1 Sb at 1.98 Å, 1 Co at 2.09 Å, 1 Nd at 2.38 Å, 2 Pb at 2.76–2.85 Å
O ×2 at 0.3092 0.0390 0.5362; neighbours 1 Sb at 1.99 Å, 1 Co at 2.15 Å, 1 Pb at 2.50 Å, 2 Nd at 2.60–2.75 Å
O ×2 at 0.8562 0.2609 0.2575; neighbours 1 Sb at 1.98 Å, 1 Co at 2.09 Å, 2 Nd at 2.35–3.30 Å, 2 Pb at 2.74–3.07 Å
O ×2 at 0.1759 0.2205 0.7438; neighbours 1 Sb at 1.98 Å, 1 Co at 2.09 Å, 1 Nd at 2.41 Å, 1 Pb at 2.46 Å
O ×2 at 0.7481 0.9803 0.4584; neighbours 1 Sb at 2.00 Å, 1 Co at 2.14 Å, 1 Pb at 2.44 Å, 2 Nd at 2.56–2.83 Å
O ×2 at 0.2309 0.5453 0.5468; neighbours 1 Sb at 1.97 Å, 1 Co at 2.12 Å, 1 Nd at 2.39 Å, 2 Pb at 2.76–2.86 Å
Volume 125.8 Å³ per formula unit, formation energy -472 kcal/mol

### CoNd2RuO6
Space group P2_1/c (No. 14), 20 atoms in the conventional cell
Cell: a = 5.375 Å, b = 5.785 Å, c = 9.326 Å, β = 124.93 °
Nd ×4 at 0.7281 0.4285 0.7500; neighbours 9 O at 2.34–3.17 Å
Co ×2 at 0.0000 0.0000 0.0000; neighbours 6 O at 2.03–2.10 Å
Ru ×2 at 0.5000 0.0000 0.5000; neighbours 6 O at 1.97–2.03 Å
O ×4 at 0.2441 0.1919 0.5496; neighbours 1 Ru at 2.02 Å, 1 Co at 2.10 Å, 3 Nd at 2.35–2.67 Å
O ×4 at 0.3682 0.7019 0.5528; neighbours 1 Ru at 2.03 Å, 1 Co at 2.10 Å, 3 Nd at 2.36–2.67 Å
O ×4 at 0.8473 0.0314 0.7455; neighbours 1 Ru at 1.97 Å, 1 Co at 2.03 Å, 3 Nd at 2.34–3.17 Å
Volume 118.9 Å³ per formula unit, formation energy -578 kcal/mol

### SrCoNdRuO6
Space group Pc (No. 7), 20 atoms in the conventional cell
Cell: a = 5.488 Å, b = 5.602 Å, c = 9.516 Å, β = 125.25 °
Sr ×2 at 0.2428 0.2113 0.7498; neighbours 12 O at 2.45–3.29 Å
Nd ×2 at 0.7604 0.3048 0.2483; neighbours 10 O at 2.34–3.27 Å
Co ×2 at 0.4997 0.7561 0.9991; neighbours 6 O at 2.03–2.08 Å
Ru ×2 at 0.0003 0.7524 0.5002; neighbours 6 O at 1.94–1.96 Å
O ×2 at 0.3349 0.7643 0.7443; neighbours 1 Ru at 1.96 Å, 1 Co at 2.04 Å, 2 Nd at 2.34–3.20 Å, 2 Sr at 2.56–3.14 Å
O ×2 at 0.6906 0.7258 0.2557; neighbours 1 Ru at 1.94 Å, 1 Co at 2.03 Å, 2 Nd at 2.40–3.27 Å, 2 Sr at 2.45–3.08 Å
O ×2 at 0.7539 0.9448 0.5452; neighbours 1 Ru at 1.96 Å, 1 Co at 2.06 Å, 1 Nd at 2.37 Å, 2 Sr at 2.68–2.73 Å
O ×2 at 0.2430 0.5405 0.4650; neighbours 1 Ru at 1.95 Å, 1 Co at 2.08 Å, 2 Sr at 2.48–3.28 Å, 2 Nd at 2.59–2.69 Å
O ×2 at 0.1445 0.0411 0.4540; neighbours 1 Ru at 1.96 Å, 1 Co at 2.08 Å, 1 Nd at 2.39 Å, 2 Sr at 2.70–2.71 Å
O ×2 at 0.8300 0.4749 0.5384; neighbours 1 Ru at 1.95 Å, 1 Co at 2.08 Å, 2 Sr at 2.47–3.29 Å, 2 Nd at 2.56–2.73 Å
Volume 119.5 Å³ per formula unit, formation energy -526 kcal/mol

### Co2Nd4Ti3Si4O22
Space group P2_1/c (No. 14), 70 atoms in the conventional cell
Cell: a = 10.889 Å, b = 5.687 Å, c = 13.286 Å, β = 100.77 °
Nd ×4 at 0.7305 0.5251 0.3590; neighbours 10 O at 2.34–3.23 Å
Nd ×4 at 0.2541 0.5389 0.9336; neighbours 9 O at 2.37–2.68 Å
Ti ×2 at 0.0000 0.5000 0.5000; neighbours 6 O at 1.92–2.02 Å
Ti ×4 at 0.0002 0.7428 0.2377; neighbours 6 O at 1.86–1.99 Å, 2 Ti at 2.86 Å
Co ×2 at 0.0000 0.5000 0.0000; neighbours 6 O at 2.02–2.10 Å
Co ×2 at 0.5000 0.5000 0.5000; neighbours 6 O at 2.01–2.22 Å
Si ×4 at 0.5436 0.5003 0.8601; neighbours 4 O at 1.59–1.64 Å
Si ×4 at 0.7291 0.5031 0.7017; neighbours 4 O at 1.58–1.64 Å
O ×4 at 0.0060 0.4938 0.6532; neighbours 3 Ti at 1.88–2.02 Å, 1 Nd at 2.91 Å
O ×4 at 0.6024 0.4866 0.1842; neighbours 1 Si at 1.59 Å, 2 Nd at 2.41–2.48 Å
O ×4 at 0.0238 0.5196 0.8473; neighbours 2 Ti at 1.86–1.97 Å, 1 Co at 2.10 Å, 1 Nd at 2.56 Å
O ×4 at 0.3296 0.5514 0.4142; neighbours 1 Si at 1.58 Å, 1 Co at 2.01 Å, 2 Nd at 2.50–3.23 Å
O ×4 at 0.6263 0.5563 0.7720; neighbours 2 Si at 1.61–1.64 Å, 1 Nd at 2.79 Å
O ×4 at 0.5942 0.7069 0.9437; neighbours 1 Si at 1.64 Å, 1 Co at 2.16 Å, 2 Nd at 2.52–2.53 Å
O ×4 at 0.1851 0.7262 0.2571; neighbours 1 Si at 1.64 Å, 1 Ti at 1.98 Å, 2 Nd at 2.58–2.68 Å
O ×4 at 0.8147 0.7414 0.7177; neighbours 1 Si at 1.64 Å, 1 Ti at 1.99 Å, 2 Nd at 2.60–2.63 Å
O ×4 at 0.1322 0.7286 0.5258; neighbours 1 Ti at 1.92 Å, 1 Co at 2.09 Å, 2 Nd at 2.37–2.41 Å
O ×4 at 0.4058 0.7469 0.0874; neighbours 1 Si at 1.62 Å, 1 Co at 2.22 Å, 2 Nd at 2.37–2.65 Å
O ×4 at 0.8696 0.7426 0.4799; neighbours 1 Ti at 1.96 Å, 1 Co at 2.02 Å, 2 Nd at 2.34–2.56 Å
Volume 404.1 Å³ per formula unit, formation energy -2611 kcal/mol